Crystal structures (computed, ±0.05 eV per atom)

### RbLiMg6
Space group Amm2 (No. 38), 16 atoms in the conventional cell
Cell: a = 5.157 Å, b = 6.656 Å, c = 12.959 Å
Rb ×2 at 0.0000 0.5000 0.2021; neighbours 2 Li at 3.37 Å, 14 Mg at 3.44–4.44 Å, 2 Rb at 5.16 Å
Li ×2 at 0.5000 0.5000 0.3690; neighbours 6 Mg at 2.96–3.24 Å, 2 Rb at 3.37 Å
Mg ×4 at 0.5000 0.2445 0.0598; neighbours 1 Li at 2.96 Å, 6 Mg at 3.07–3.40 Å, 2 Rb at 3.60 Å
Mg ×2 at 0.5000 0.0000 0.3115; neighbours 6 Mg at 3.38–3.45 Å, 4 Rb at 4.44 Å
Mg ×4 at 0.0000 0.7677 0.4313; neighbours 6 Mg at 3.07–3.38 Å, 2 Li at 3.24 Å, 2 Rb at 3.46–3.83 Å
Mg ×2 at 0.0000 0.0000 0.1345; neighbours 8 Mg at 3.18–3.45 Å, 2 Rb at 3.44 Å
Volume 222.4 Å³ per formula unit, formation energy 1.65 eV per formula unit

### K3NpMo2O10
Space group P-1 (No. 2), 32 atoms in the conventional cell
Cell: a = 7.343 Å, b = 7.851 Å, c = 10.251 Å, α = 91.21 °, β = 94.67 °, γ = 109.44 °
K ×2 at 0.7327 0.8750 0.4023; neighbours 9 O at 2.66–3.53 Å
K ×2 at 0.7873 0.1596 0.7680; neighbours 7 O at 2.61–3.27 Å
K ×2 at 0.2796 0.6166 0.9303; neighbours 8 O at 2.63–3.46 Å
Np ×2 at 0.8591 0.7042 0.7386; neighbours 7 O at 1.84–2.48 Å
Mo ×2 at 0.3033 0.6270 0.5742; neighbours 4 O at 1.74–1.78 Å
Mo ×2 at 0.7492 0.8891 0.0614; neighbours 4 O at 1.74–1.80 Å
O ×2 at 0.0984 0.0836 0.3478; neighbours 1 Np at 1.85 Å, 3 K at 2.63–2.75 Å
O ×2 at 0.3206 0.1955 0.1050; neighbours 1 Mo at 1.79 Å, 1 Np at 2.43 Å, 2 K at 2.87–2.99 Å
O ×2 at 0.5145 0.5996 0.6533; neighbours 1 Mo at 1.77 Å, 1 Np at 2.46 Å, 2 K at 3.46–3.53 Å
O ×2 at 0.4626 0.1146 0.8722; neighbours 1 Mo at 1.74 Å, 3 K at 2.61–3.07 Å
O ×2 at 0.1745 0.6941 0.6942; neighbours 1 Mo at 1.78 Å, 1 Np at 2.42 Å, 2 K at 2.63–3.41 Å
O ×2 at 0.6300 0.2015 0.5358; neighbours 1 Mo at 1.74 Å, 3 K at 2.64–3.21 Å
O ×2 at 0.8356 0.7431 0.1551; neighbours 1 Mo at 1.75 Å, 3 K at 2.66–2.96 Å
O ×2 at 0.1700 0.5011 0.1700; neighbours 1 Np at 1.84 Å, 3 K at 2.63–3.19 Å
O ×2 at 0.1645 0.4198 0.4890; neighbours 1 Mo at 1.77 Å, 1 Np at 2.48 Å, 1 K at 2.88 Å
O ×2 at 0.9140 0.1189 0.0760; neighbours 1 Mo at 1.80 Å, 1 Np at 2.48 Å, 2 K at 2.88–3.27 Å
Volume 277.4 Å³ per formula unit, formation energy -39.16 eV per formula unit

### ZrFe2Si2
Space group I4/mmm (No. 139), 10 atoms in the conventional cell
Cell: a = 3.821 Å, c = 9.445 Å
Zr ×2 at 0.5000 0.5000 0.5000; neighbours 10 Si at 2.95–3.54 Å, 8 Fe at 3.04 Å, 4 Zr at 3.82 Å
Fe ×4 at 0.0000 0.5000 0.2500; neighbours 4 Si at 2.24 Å, 4 Fe at 2.70 Å, 4 Zr at 3.04 Å
Si ×4 at 0.0000 0.0000 0.3747; neighbours 4 Fe at 2.24 Å, 1 Si at 2.37 Å, 5 Zr at 2.95–3.54 Å
Volume 68.9 Å³ per formula unit, formation energy -2.98 eV per formula unit

### Li3Cr4FeO8
Space group C2/m (No. 12), 32 atoms in the conventional cell
Cell: a = 10.275 Å, b = 5.772 Å, c = 5.788 Å, β = 123.30 °
Li ×4 at 0.2500 0.2500 0.0000; neighbours 6 O at 2.10–2.28 Å
Li ×2 at 0.5000 0.5000 0.5000; neighbours 6 O at 2.00–2.23 Å
Cr ×2 at 0.5000 0.0000 0.5000; neighbours 6 O at 2.00–2.02 Å
Cr ×2 at 0.0000 0.0000 0.0000; neighbours 6 O at 2.07–2.30 Å
Cr ×4 at 0.2500 0.2500 0.5000; neighbours 6 O at 1.99–2.01 Å
Fe ×2 at 0.5000 0.0000 0.0000; neighbours 6 O at 2.07–2.10 Å
O ×4 at 0.2406 0.5000 0.2544; neighbours 2 Cr at 1.99 Å, 1 Fe at 2.07 Å, 3 Li at 2.10–2.23 Å
O ×8 at 0.4843 0.7474 0.7258; neighbours 2 Li at 2.00–2.28 Å, 3 Cr at 2.01–2.07 Å, 1 Fe at 2.10 Å
O ×4 at 0.2674 0.0000 0.2783; neighbours 4 Cr at 2.00–2.30 Å, 2 Li at 2.10 Å
Volume 143.5 Å³ per formula unit, formation energy -34.58 eV per formula unit


Crystal structures (±0.05 eV/atom)

### ErCu3Te3
Space group R-3 (No. 148), 42 atoms in the conventional cell
Cell: a = 7.368 Å, c = 20.736 Å
Er ×6; neighbours 6 Te at 3.01 Å, 6 Cu at 3.45–3.62 Å, 3 Er at 4.25 Å
Cu ×18; neighbours 4 Te at 2.59–2.71 Å, 3 Cu at 2.84–3.24 Å, 2 Er at 3.45–3.62 Å
Te ×18; neighbours 4 Cu at 2.59–2.71 Å, 2 Er at 3.01 Å
Volume 162.5 Å³ per formula unit, formation energy -0.691 eV/atom

---

### ZrH8C2SO2F4
Space group Aea2 (No. 41), 144 atoms in the conventional cell
Cell: a = 15.571 Å, b = 13.461 Å, c = 7.754 Å
Zr ×8; neighbours 5 F at 1.94–2.14 Å, 2 O at 2.14–2.22 Å
H ×8; neighbours 1 C at 1.09 Å
H ×8; neighbours 1 C at 1.09 Å
H ×8; neighbours 1 C at 1.09 Å
H ×8; neighbours 1 C at 1.09 Å
H ×8; neighbours 1 C at 1.09 Å
H ×8; neighbours 1 C at 1.09 Å
H ×8; neighbours 1 O at 0.98 Å
H ×8; neighbours 1 O at 0.98 Å
C ×8; neighbours 3 H at 1.09 Å, 1 S at 1.77 Å
C ×8; neighbours 3 H at 1.09 Å, 1 S at 1.77 Å
S ×8; neighbours 1 O at 1.54 Å, 2 C at 1.77 Å
O ×8; neighbours 1 S at 1.54 Å, 1 Zr at 2.14 Å
O ×8; neighbours 2 H at 0.98 Å, 1 Zr at 2.22 Å
F ×4; neighbours 2 Zr at 2.14 Å
F ×4; neighbours 2 Zr at 2.14 Å
F ×8; neighbours 1 Zr at 2.01 Å
F ×8; neighbours 1 Zr at 2.01 Å
F ×8; neighbours 1 Zr at 1.94 Å
Volume 203.2 Å³ per formula unit, formation energy -1.469 eV/atom

---

### Y2Zr2SiS5O24
Space group P1 (No. 1), 102 atoms in the conventional cell
Cell: a = 9.015 Å, b = 9.018 Å, c = 23.048 Å, α = 89.64 °, β = 89.95 °, γ = 60.10 °
Y: neighbours 6 O at 2.05–2.33 Å
Zr: neighbours 6 O at 1.88–2.26 Å
Si: neighbours 4 O at 1.58–1.66 Å
S: neighbours 4 O at 1.44–1.49 Å
O: neighbours 0 to 1 S at 1.44–1.49 Å, 0 to 1 Y at 2.05–2.33 Å, 0 to 1 Zr at 1.88–2.26 Å, 0 to 1 Si at 1.58–1.66 Å
Volume 541.4 Å³ per formula unit, formation energy -2.495 eV/atom

---

### Li2CuO2
Space group C2/m (No. 12), 10 atoms in the conventional cell
Cell: a = 6.219 Å, b = 2.827 Å, c = 5.219 Å, β = 102.02 °
Li ×4; neighbours 4 O at 1.95–1.97 Å
Cu ×2; neighbours 4 O at 1.96 Å
O ×4; neighbours 4 Li at 1.95–1.97 Å, 2 Cu at 1.96 Å
Volume 44.9 Å³ per formula unit, formation energy -1.597 eV/atom